Na2O with oxides of the 5d metals (computed, ±3 kcal/mol)

element  reaction                 energy per formula unit of product (kcal/mol)
W        WO2 + 2 Na2O → Na4WO4    -52
Ir       IrO2 + 2 Na2O → Na4IrO4  -34
Pt       PtO2 + 2 Na2O → Na4PtO4  -30


V2O5 with oxides of the 3d metals (±2 kcal/mol)

element,reaction,energy per formula unit of product (kcal/mol),change in volume (%)
Sc,Sc2O3 + V2O5 -> 2 ScVO4,-9,-5.3
Cr,Cr2O3 + V2O5 -> 2 CrVO4,-4,0.2
Fe,Fe2O3 + V2O5 -> 2 FeVO4,-1,1.9


Eu2O3 with oxides of the 3d metals (±8 kJ/mol)

element: Sc, Cr, Fe
reaction: Sc2O3 + Eu2O3 -> 2 EuScO3, Cr2O3 + Eu2O3 -> 2 EuCrO3, Fe2O3 + Eu2O3 -> 2 EuFeO3
reaction energy per formula unit formed (kJ/mol): −2, −37, −23


B2O3 with oxides of group 13 (±1.9 kcal/mol)

| element | reaction | energy per formula unit of product (kcal/mol) |
| --- | --- | --- |
| Al | Al2O3 + B2O3 ⟶ 2 AlBO3 | -4 |
| Ga | Ga2O3 + B2O3 ⟶ 2 GaBO3 | -3 |
| In | In2O3 + B2O3 ⟶ 2 InBO3 | -10 |
| Tl | Tl2O3 + B2O3 ⟶ 2 TlBO3 | 4 |